## Crystal structure (computed, from a machine-learned potential, ±3 kJ/mol per atom)

### LiFeSiO4
Space group Cc (No. 9), 224 atoms in the conventional cell
Cell: a = 17.841 Å, b = 9.690 Å, c = 16.885 Å, β = 113.23 °
Li ×4; neighbours 4 O at 1.97–2.09 Å
Li ×4; neighbours 4 O at 1.92–2.21 Å
Li ×4; neighbours 4 O at 1.92–2.18 Å
Li ×4; neighbours 4 O at 1.92–2.15 Å
Li ×4; neighbours 4 O at 1.91–2.03 Å
Li ×4; neighbours 4 O at 1.89–2.34 Å
Li ×4; neighbours 4 O at 1.97–2.06 Å
Li ×4; neighbours 4 O at 1.97–2.15 Å
Fe ×4; neighbours 4 O at 1.86–1.87 Å
Fe ×4; neighbours 4 O at 1.82–1.91 Å
Fe ×4; neighbours 4 O at 1.86–1.88 Å
Fe ×4; neighbours 4 O at 1.87–1.89 Å
Fe ×4; neighbours 4 O at 1.86–1.88 Å
Fe ×4; neighbours 4 O at 1.85–1.87 Å
Fe ×4; neighbours 4 O at 1.85–1.89 Å
Fe ×4; neighbours 4 O at 1.84–1.89 Å
Si ×4; neighbours 4 O at 1.62 Å
Si ×4; neighbours 4 O at 1.62–1.64 Å
Si ×4; neighbours 4 O at 1.63 Å
Si ×4; neighbours 4 O at 1.63 Å
Si ×4; neighbours 4 O at 1.61–1.64 Å
Si ×4; neighbours 4 O at 1.62 Å
Si ×4; neighbours 4 O at 1.63 Å
Si ×4; neighbours 4 O at 1.63–1.64 Å
O ×4; neighbours 1 Si at 1.63 Å, 1 Fe at 1.84 Å, 1 Li at 2.06 Å
O ×4; neighbours 1 Si at 1.63 Å, 1 Li at 1.91 Å, 1 Fe at 1.91 Å
O ×4; neighbours 1 Si at 1.63 Å, 1 Fe at 1.87 Å, 1 Li at 1.97 Å
O ×4; neighbours 1 Si at 1.62 Å, 1 Fe at 1.87 Å, 1 Li at 2.13 Å
O ×4; neighbours 1 Si at 1.63 Å, 1 Fe at 1.87 Å, 1 Li at 1.91 Å
O ×4; neighbours 1 Si at 1.63 Å, 1 Fe at 1.85 Å, 1 Li at 1.99 Å
O ×4; neighbours 1 Si at 1.64 Å, 1 Fe at 1.86 Å, 1 Li at 2.07 Å
O ×4; neighbours 1 Si at 1.64 Å, 1 Fe at 1.85 Å, 1 Li at 2.03 Å
O ×4; neighbours 1 Si at 1.63 Å, 1 Fe at 1.89 Å, 1 Li at 1.92 Å
O ×4; neighbours 1 Si at 1.63 Å, 1 Fe at 1.87 Å, 1 Li at 2.02 Å
O ×4; neighbours 1 Si at 1.63 Å, 1 Fe at 1.88 Å, 1 Li at 1.95 Å
O ×4; neighbours 1 Si at 1.64 Å, 1 Fe at 1.86 Å, 1 Li at 1.97 Å
O ×4; neighbours 1 Si at 1.63 Å, 1 Fe at 1.87 Å, 1 Li at 1.92 Å
O ×4; neighbours 1 Si at 1.63 Å, 1 Fe at 1.85 Å, 1 Li at 2.18 Å
O ×4; neighbours 1 Si at 1.64 Å, 1 Fe at 1.87 Å, 1 Li at 1.92 Å
O ×4; neighbours 1 Si at 1.61 Å, 1 Fe at 1.82 Å
O ×4; neighbours 1 Si at 1.64 Å, 1 Fe at 1.85 Å, 1 Li at 1.95 Å
O ×4; neighbours 1 Si at 1.63 Å, 1 Fe at 1.86 Å, 1 Li at 2.15 Å
O ×4; neighbours 1 Si at 1.63 Å, 1 Fe at 1.86 Å, 1 Li at 1.97 Å
O ×4; neighbours 1 Si at 1.63 Å, 1 Fe at 1.87 Å, 1 Li at 1.92 Å
O ×4; neighbours 1 Si at 1.63 Å, 1 Fe at 1.86 Å, 1 Li at 2.03 Å
O ×4; neighbours 1 Si at 1.63 Å, 1 Fe at 1.88 Å, 1 Li at 2.06 Å
O ×4; neighbours 1 Si at 1.62 Å, 1 Fe at 1.87 Å, 1 Li at 1.93 Å
O ×4; neighbours 1 Si at 1.62 Å, 1 Fe at 1.87 Å, 1 Li at 1.96 Å
O ×4; neighbours 1 Si at 1.63 Å, 1 Fe at 1.86 Å, 1 Li at 2.04 Å
O ×4; neighbours 1 Si at 1.63 Å, 1 Fe at 1.87 Å, 1 Li at 2.09 Å
O ×4; neighbours 1 Si at 1.64 Å, 1 Fe at 1.89 Å, 2 Li at 2.21–2.34 Å
O ×4; neighbours 1 Si at 1.63 Å, 1 Fe at 1.85 Å, 1 Li at 1.89 Å
O ×4; neighbours 1 Si at 1.63 Å, 1 Fe at 1.89 Å, 1 Li at 2.03 Å
O ×4; neighbours 1 Si at 1.63 Å, 1 Fe at 1.86 Å, 1 Li at 2.03 Å
O ×4; neighbours 1 Si at 1.63 Å, 1 Fe at 1.86 Å, 1 Li at 2.15 Å
O ×4; neighbours 1 Si at 1.63 Å, 1 Fe at 1.87 Å, 1 Li at 1.93 Å
Volume 83.8 Å³ per formula unit, formation energy -1654 kJ/mol

---

## Crystal structures (±5 kJ/mol per atom)

### Tb2Si3
Space group P-6m2 (No. 187), 5 atoms in the conventional cell
Cell: a = 3.980 Å, c = 7.762 Å
Tb ×2 at 0.3333 0.6667 0.2417; neighbours 9 Si at 2.97–3.05 Å, 8 Tb at 3.75–4.01 Å
Si ×1 at 0.6667 0.3333 0.5000; neighbours 3 Si at 2.30 Å, 6 Tb at 3.05 Å
Si ×1 at 0.0000 0.0000 0.0000; neighbours 6 Tb at 2.97 Å
Si ×1 at 0.0000 0.0000 0.5000; neighbours 3 Si at 2.30 Å, 6 Tb at 3.05 Å
Volume 106.5 Å³ per formula unit, formation energy -234 kJ/mol

### Mg2LaNi9
Space group R-3m (No. 166), 36 atoms in the conventional cell
Cell: a = 4.889 Å, c = 23.671 Å
La ×3 at 0.6667 0.3333 0.3333; neighbours 18 Ni at 2.82–3.18 Å, 2 Mg at 3.43 Å, 6 La at 4.89 Å
Mg ×6 at 0.3333 0.6667 0.5218; neighbours 12 Ni at 2.81–2.87 Å, 3 Mg at 3.00 Å, 1 La at 3.43 Å
Ni ×18 at 0.1681 0.3362 0.4190; neighbours 7 Ni at 2.39–2.48 Å, 3 Mg at 2.81 Å, 2 La at 3.18 Å
Ni ×6 at 0.0000 0.0000 0.3335; neighbours 9 Ni at 2.47–2.82 Å, 3 La at 2.82 Å
Ni ×3 at 0.0000 0.0000 0.5000; neighbours 6 Ni at 2.39 Å, 6 Mg at 2.87 Å
Volume 163.3 Å³ per formula unit, formation energy -248 kJ/mol

### MgCrWS4
Space group Imm2 (No. 44), 28 atoms in the conventional cell
Cell: a = 6.806 Å, b = 7.300 Å, c = 10.478 Å
Mg ×2 at 0.5000 0.5000 0.1438; neighbours 4 S at 2.42 Å
Mg ×2 at 0.0000 0.5000 0.3867; neighbours 4 S at 2.34–2.40 Å
Cr ×4 at 0.0000 0.2594 0.9946; neighbours 6 S at 2.41–2.43 Å
W ×4 at 0.7008 0.5000 0.7507; neighbours 6 S at 2.38–2.58 Å, 1 W at 2.73 Å
S ×4 at 0.2420 0.5000 0.9832; neighbours 2 Cr at 2.41 Å, 1 Mg at 2.43 Å, 1 W at 2.47 Å
S ×4 at 0.5000 0.2356 0.7268; neighbours 2 W at 2.38 Å, 1 Mg at 2.40 Å, 1 Cr at 2.43 Å
S ×4 at 0.7201 0.5000 0.5162; neighbours 1 Mg at 2.34 Å, 2 Cr at 2.43 Å, 1 W at 2.46 Å
S ×4 at 0.0000 0.2837 0.7638; neighbours 1 Mg at 2.42 Å, 1 Cr at 2.43 Å, 2 W at 2.58 Å
Volume 130.1 Å³ per formula unit, formation energy -624 kJ/mol

### Li3V3P8O29
Space group P1 (No. 1), 86 atoms in the conventional cell
Cell: a = 9.495 Å, b = 9.525 Å, c = 14.078 Å, α = 86.31 °, β = 88.27 °, γ = 60.38 °
Li: neighbours 3 to 5 O at 1.82–2.20 Å
V: neighbours 6 O at 1.77–2.01 Å
P: neighbours 4 O at 1.45–1.61 Å
O: neighbours 1 to 2 P at 1.45–1.61 Å, 0 to 2 Li at 1.82–2.20 Å, 0 to 1 V at 1.77–2.01 Å
Volume 552.3 Å³ per formula unit, formation energy -9791 kJ/mol

### K2ZnI4
Space group P2_1/m (No. 11), 14 atoms in the conventional cell
Cell: a = 7.713 Å, b = 7.999 Å, c = 9.469 Å, β = 108.21 °
K ×2 at 0.2218 0.2500 0.0538; neighbours 8 I at 3.46–4.22 Å
K ×2 at 0.2575 0.2500 0.5669; neighbours 8 I at 3.51–4.16 Å
Zn ×2 at 0.7807 0.2500 0.2002; neighbours 4 I at 2.60 Å
I ×2 at 0.5952 0.2500 0.9182; neighbours 1 Zn at 2.61 Å, 4 K at 3.50–4.22 Å
I ×4 at 0.9949 0.0044 0.7402; neighbours 1 Zn at 2.62 Å, 4 K at 3.53–3.59 Å
I ×2 at 0.5851 0.2500 0.3800; neighbours 1 Zn at 2.60 Å, 4 K at 3.46–4.16 Å
Volume 277.5 Å³ per formula unit, formation energy -877 kJ/mol

### Ca2Co9O13
Space group Cm (No. 8), 48 atoms in the conventional cell
Cell: a = 9.837 Å, b = 3.012 Å, c = 16.448 Å, β = 99.41 °
Ca ×2 at 0.2169 0.0000 0.2324; neighbours 8 O at 2.30–2.92 Å
Ca ×2 at 0.2790 0.5000 0.7689; neighbours 8 O at 2.29–2.78 Å
Co ×2 at 0.0002 0.5000 0.5005; neighbours 6 O at 2.05–2.13 Å
Co ×2 at 0.1494 0.5000 0.0383; neighbours 6 O at 1.94–2.14 Å
Co ×2 at 0.3541 0.0000 0.9600; neighbours 6 O at 1.90–2.12 Å
Co ×2 at 0.2549 0.5000 0.4212; neighbours 6 O at 1.92–2.16 Å
Co ×2 at 0.2451 0.0000 0.5802; neighbours 6 O at 1.88–2.14 Å
Co ×2 at 0.4400 0.5000 0.1256; neighbours 6 O at 1.79–2.29 Å
Co ×2 at 0.0608 0.0000 0.8751; neighbours 6 O at 1.80–2.18 Å
Co ×2 at 0.4986 0.5000 0.3388; neighbours 6 O at 1.98–2.32 Å
Co ×2 at 0.4990 0.5000 0.6613; neighbours 6 O at 1.96–2.23 Å
O ×2 at 0.4993 0.5000 0.9965; neighbours 6 Co at 2.10–2.29 Å
O ×2 at 0.3912 0.5000 0.2259; neighbours 2 Co at 1.79–1.98 Å, 2 Ca at 2.30 Å
O ×2 at 0.1046 0.0000 0.7730; neighbours 2 Co at 1.80–1.96 Å, 2 Ca at 2.29 Å
O ×2 at 0.3038 0.0000 0.0708; neighbours 5 Co at 1.97–2.14 Å, 1 Ca at 2.92 Å
O ×2 at 0.2045 0.5000 0.9248; neighbours 5 Co at 2.03–2.13 Å, 1 Ca at 2.78 Å
O ×2 at 0.0798 0.5000 0.1421; neighbours 3 Co at 1.94–2.03 Å, 2 Ca at 2.38 Å
O ×2 at 0.4189 0.0000 0.8575; neighbours 3 Co at 1.90–2.04 Å, 2 Ca at 2.37 Å
O ×2 at 0.1273 0.5000 0.3197; neighbours 3 Co at 1.92–2.02 Å, 2 Ca at 2.35 Å
O ×2 at 0.3679 0.0000 0.6805; neighbours 3 Co at 1.88–2.04 Å, 2 Ca at 2.36 Å
O ×2 at 0.3820 0.0000 0.3857; neighbours 5 Co at 2.05–2.11 Å, 1 Ca at 2.77 Å
O ×2 at 0.1212 0.5000 0.6154; neighbours 5 Co at 2.06–2.14 Å, 1 Ca at 2.74 Å
O ×2 at 0.1319 0.0000 0.4687; neighbours 6 Co at 1.98–2.32 Å
O ×2 at 0.3699 0.5000 0.5369; neighbours 6 Co at 2.05–2.23 Å
Volume 240.4 Å³ per formula unit, formation energy -3560 kJ/mol